## Crystal structures (calculated, ±1.2 kcal/mol per atom)

### Na8Ti5O14
Space group P-1 (No. 2), 54 atoms in the conventional cell
Cell: a = 8.314 Å, b = 8.504 Å, c = 10.488 Å, α = 104.21 °, β = 102.14 °, γ = 112.55 °
Na ×1 at 0.5000 0.5000 0.5000; neighbours 6 O at 2.29–2.42 Å
Na ×1 at 0.0000 0.0000 0.0000; neighbours 6 O at 2.27–2.43 Å
Na ×2 at 0.8123 0.3301 0.8211; neighbours 6 O at 2.29–2.84 Å
Na ×2 at 0.7093 0.4182 0.2956; neighbours 6 O at 2.34–2.49 Å
Na ×2 at 0.5641 0.1267 0.4346; neighbours 6 O at 2.29–2.42 Å
Na ×2 at 0.8875 0.5226 0.6162; neighbours 6 O at 2.29–2.58 Å
Na ×2 at 0.6917 0.6238 0.8311; neighbours 6 O at 2.26–2.54 Å
Na ×2 at 0.6261 0.9877 0.8902; neighbours 6 O at 2.34–2.57 Å
Na ×2 at 0.5518 0.3236 0.9860; neighbours 6 O at 2.25–2.53 Å
Ti ×2 at 0.8536 0.7229 0.1497; neighbours 6 O at 1.73–2.32 Å
Ti ×2 at 0.7837 0.0727 0.2094; neighbours 6 O at 1.74–2.35 Å
Ti ×2 at 0.6228 0.7743 0.3453; neighbours 6 O at 1.78–2.30 Å
Ti ×2 at 0.9644 0.1778 0.5311; neighbours 6 O at 1.81–2.16 Å
Ti ×2 at 0.8124 0.8871 0.6739; neighbours 6 O at 1.78–2.27 Å
O ×2 at 0.5954 0.3538 0.6421; neighbours 1 Ti at 1.78 Å, 5 Na at 2.35–2.42 Å
O ×2 at 0.8196 0.5493 0.0043; neighbours 1 Ti at 1.73 Å, 4 Na at 2.25–2.84 Å
O ×2 at 0.7522 0.8596 0.0620; neighbours 2 Ti at 1.96 Å, 4 Na at 2.26–2.57 Å
O ×2 at 0.6788 0.1714 0.1161; neighbours 1 Ti at 1.74 Å, 4 Na at 2.34–2.44 Å
O ×2 at 0.6236 0.6008 0.1899; neighbours 2 Ti at 1.91–1.99 Å, 4 Na at 2.35–2.53 Å
O ×2 at 0.5606 0.9091 0.2421; neighbours 2 Ti at 1.89–2.00 Å, 4 Na at 2.37–2.80 Å
O ×2 at 0.9815 0.6520 0.3028; neighbours 2 Ti at 1.81–2.08 Å, 3 Na at 2.34–2.36 Å
O ×2 at 0.9172 0.9518 0.3546; neighbours 6 Ti at 2.15–2.35 Å
O ×2 at 0.8525 0.2592 0.4088; neighbours 2 Ti at 1.85–2.10 Å, 4 Na at 2.33–2.58 Å
O ×2 at 0.7861 0.7065 0.4841; neighbours 3 Ti at 1.99–2.12 Å, 3 Na at 2.42–2.58 Å
O ×2 at 0.7284 0.9906 0.5304; neighbours 3 Ti at 1.99–2.05 Å, 2 Na at 2.33–2.40 Å
O ×2 at 0.5941 0.7587 0.6882; neighbours 1 Ti at 1.78 Å, 5 Na at 2.29–2.46 Å
O ×2 at 0.9564 0.7996 0.7729; neighbours 2 Ti at 1.90–1.95 Å, 3 Na at 2.29–2.44 Å
O ×2 at 0.1067 0.8975 0.1744; neighbours 2 Ti at 1.87–1.97 Å, 3 Na at 2.29–2.38 Å
Volume 312.2 Å³ per formula unit, formation energy -1720 kcal/mol

### Al2Fe3P3O15
Space group P2_1/c (No. 14), 92 atoms in the conventional cell
Cell: a = 7.035 Å, b = 10.407 Å, c = 15.905 Å, β = 98.61 °
Al ×4 at 0.6427 0.1795 0.4879; neighbours 4 O at 1.72–1.81 Å
Al ×4 at 0.6459 0.1774 0.8178; neighbours 4 O at 1.71–1.79 Å
Fe ×4 at 0.9919 0.6302 0.5469; neighbours 6 O at 1.94–2.21 Å
Fe ×4 at 0.0194 0.6549 0.8720; neighbours 5 O at 1.75–2.10 Å
Fe ×4 at 0.0409 0.6243 0.2162; neighbours 5 O at 1.76–2.07 Å
P ×4 at 0.7621 0.5987 0.3557; neighbours 4 O at 1.45–1.59 Å
P ×4 at 0.7909 0.6171 0.6789; neighbours 4 O at 1.50–1.56 Å
P ×4 at 0.7820 0.5917 0.0238; neighbours 4 O at 1.52–1.56 Å
O ×4 at 0.1154 0.4526 0.5588; neighbours 1 P at 1.59 Å, 2 Fe at 1.94–2.04 Å
O ×4 at 0.0919 0.4613 0.8951; neighbours 1 P at 1.55 Å, 2 Fe at 2.07–2.10 Å
O ×4 at 0.1028 0.4384 0.2356; neighbours 1 P at 1.56 Å, 2 Fe at 2.00–2.04 Å
O ×4 at 0.9248 0.7242 0.6518; neighbours 1 P at 1.56 Å, 2 Fe at 1.99–2.05 Å
O ×4 at 0.9081 0.6874 0.9807; neighbours 1 P at 1.56 Å, 2 Fe at 2.03–2.21 Å
O ×4 at 0.9140 0.6798 0.3133; neighbours 1 P at 1.59 Å, 2 Fe at 1.98–2.04 Å
O ×4 at 0.2770 0.9798 0.5361; neighbours 1 P at 1.52 Å, 1 Al at 1.81 Å
O ×4 at 0.2124 0.0281 0.8959; neighbours 1 P at 1.50 Å, 1 Fe at 2.10 Å
O ×4 at 0.2680 0.9774 0.2009; neighbours 1 P at 1.55 Å, 1 Al at 1.76 Å
O ×4 at 0.2571 0.7997 0.4075; neighbours 1 Al at 1.72 Å, 1 Fe at 1.75 Å
O ×4 at 0.2699 0.8050 0.7340; neighbours 1 Al at 1.71 Å, 1 Fe at 1.76 Å
O ×4 at 0.2561 0.7952 0.0733; neighbours 2 Al at 1.76–1.79 Å, 1 Fe at 2.00 Å
O ×4 at 0.5971 0.6745 0.3712; neighbours 1 P at 1.45 Å
O ×4 at 0.6029 0.6714 0.6959; neighbours 1 P at 1.50 Å, 1 Al at 1.73 Å
O ×4 at 0.6072 0.6641 0.0448; neighbours 1 P at 1.52 Å, 1 Al at 1.76 Å
Volume 287.8 Å³ per formula unit, formation energy -1250 kcal/mol

### Tm4B6O15
Space group R3 (No. 146), 75 atoms in the conventional cell
Cell: a = 13.475 Å, c = 6.794 Å
Tm ×9 at 0.7387 0.9526 0.0622; neighbours 7 O at 2.17–3.18 Å
Tm ×3 at 0.0000 0.0000 0.9932; neighbours 6 O at 2.13–2.31 Å
B ×9 at 0.8420 0.3867 0.6546; neighbours 3 O at 1.38 Å
B ×9 at 0.5258 0.8162 0.3172; neighbours 3 O at 1.36–1.40 Å
O ×9 at 0.8726 0.0157 0.8332; neighbours 1 B at 1.37 Å, 2 Tm at 2.13–2.21 Å
O ×9 at 0.5952 0.8167 0.8988; neighbours 1 B at 1.38 Å, 2 Tm at 2.19–2.23 Å
O ×9 at 0.6086 0.9262 0.2777; neighbours 1 B at 1.36 Å, 3 Tm at 2.17–3.18 Å
O ×9 at 0.8256 0.3899 0.8559; neighbours 2 B at 1.39 Å
O ×9 at 0.7729 0.2910 0.5420; neighbours 1 B at 1.38 Å, 2 Tm at 2.27–2.31 Å
Volume 356.1 Å³ per formula unit, formation energy -1821 kcal/mol

### MgZn2Mn4S8
Space group P1 (No. 1), 15 atoms in the conventional cell
Cell: a = 7.005 Å, b = 7.120 Å, c = 7.615 Å, α = 117.20 °, β = 117.22 °, γ = 90.20 °
Mg ×1 at 0.5956 0.8323 0.1900; neighbours 4 S at 2.36–2.44 Å
Mn ×1 at 0.0082 0.5090 0.0166; neighbours 6 S at 2.37–3.05 Å
Mn ×1 at 0.5235 0.0370 0.5768; neighbours 5 S at 2.34–2.50 Å
Mn ×1 at 0.0676 0.0493 0.6024; neighbours 5 S at 2.41–2.59 Å
Mn ×1 at 0.0122 0.0110 0.0243; neighbours 6 S at 2.49–2.95 Å
Zn ×1 at 0.6306 0.3943 0.2760; neighbours 4 S at 2.36–2.42 Å
Zn ×1 at 0.3499 0.5765 0.6718; neighbours 4 S at 2.29–2.46 Å
S ×1 at 0.7476 0.7805 0.5168; neighbours 1 Zn at 2.37 Å, 1 Mg at 2.42 Å, 3 Mn at 2.43–2.95 Å
S ×1 at 0.2427 0.2703 0.0156; neighbours 1 Zn at 2.36 Å, 3 Mn at 2.37–2.49 Å
S ×1 at 0.7595 0.2656 0.0065; neighbours 3 Mn at 2.40–2.54 Å, 1 Zn at 2.42 Å
S ×1 at 0.7368 0.2188 0.4921; neighbours 1 Zn at 2.36 Å, 1 Mg at 2.44 Å, 3 Mn at 2.44–3.05 Å
S ×1 at 0.2380 0.2015 0.4610; neighbours 1 Zn at 2.29 Å, 3 Mn at 2.34–2.54 Å
S ×1 at 0.7420 0.7124 0.9450; neighbours 1 Mg at 2.36 Å, 2 Mn at 2.38–2.49 Å, 1 Zn at 2.39 Å
S ×1 at 0.2028 0.7060 0.9322; neighbours 1 Mg at 2.38 Å, 2 Mn at 2.42–2.54 Å, 1 Zn at 2.46 Å
S ×1 at 0.2402 0.7549 0.4671; neighbours 1 Zn at 2.31 Å, 3 Mn at 2.37–2.62 Å
Volume 289.4 Å³ per formula unit, formation energy -333 kcal/mol

### OsO2F3
Space group Pc (No. 7), 24 atoms in the conventional cell
Cell: a = 5.358 Å, b = 4.976 Å, c = 12.015 Å, β = 99.69 °
Os ×2 at 0.8151 0.4896 0.9476; neighbours 1 O at 1.65 Å, 5 F at 1.86–2.02 Å
Os ×2 at 0.1877 0.0292 0.6657; neighbours 3 O at 1.68 Å, 3 F at 1.88–2.16 Å
O ×2 at 0.5829 0.3816 0.5052; neighbours 1 Os at 1.65 Å
O ×2 at 0.2426 0.8602 0.7888; neighbours 1 Os at 1.68 Å
O ×2 at 0.3896 0.1172 0.0900; neighbours 1 Os at 1.69 Å
O ×2 at 0.3231 0.6694 0.1987; neighbours 1 Os at 1.68 Å
F ×2 at 0.6587 0.1746 0.8882; neighbours 1 Os at 1.86 Å
F ×2 at 0.0337 0.1901 0.5010; neighbours 2 Os at 2.02–2.16 Å
F ×2 at 0.7435 0.6443 0.8049; neighbours 1 Os at 1.86 Å
F ×2 at 0.9443 0.2951 0.0933; neighbours 2 Os at 2.02–2.16 Å
F ×2 at 0.8587 0.1389 0.6789; neighbours 1 Os at 1.88 Å
F ×2 at 0.1195 0.3691 0.9114; neighbours 1 Os at 1.86 Å
Volume 78.9 Å³ per formula unit, formation energy -185 kcal/mol

### ScH3Cl2O10
Space group P2_1/c (No. 14), 64 atoms in the conventional cell
Cell: a = 9.041 Å, b = 7.164 Å, c = 14.267 Å, β = 125.23 °
Sc ×4 at 0.7869 0.4700 0.4145; neighbours 6 O at 2.02–2.17 Å, 1 Cl at 3.37 Å
H ×4 at 0.0233 0.2315 0.5843; neighbours 1 O at 0.97 Å
H ×4 at 0.2730 0.0817 0.9219; neighbours 1 O at 0.97 Å
H ×4 at 0.3004 0.2594 0.9953; neighbours 1 O at 0.97 Å
Cl ×4 at 0.1326 0.8677 0.7198; neighbours 4 O at 1.41–1.49 Å
Cl ×4 at 0.4988 0.6090 0.1400; neighbours 4 O at 1.41–1.47 Å, 1 Sc at 3.37 Å
O ×4 at 0.7726 0.2829 0.2977; neighbours 1 Cl at 1.49 Å, 1 Sc at 2.08 Å
O ×4 at 0.3725 0.4206 0.8843; neighbours 1 Cl at 1.41 Å
O ×4 at 0.2725 0.9868 0.8063; neighbours 1 Cl at 1.43 Å
O ×4 at 0.0124 0.3537 0.5518; neighbours 1 H at 0.97 Å, 2 Sc at 2.02 Å
O ×4 at 0.0193 0.9649 0.6138; neighbours 1 Cl at 1.43 Å
O ×4 at 0.5899 0.6302 0.2640; neighbours 1 Cl at 1.47 Å, 1 Sc at 2.17 Å
O ×4 at 0.4064 0.7857 0.0884; neighbours 1 Cl at 1.46 Å, 1 Sc at 2.17 Å
O ×4 at 0.3686 0.4645 0.0998; neighbours 1 Cl at 1.42 Å
O ×4 at 0.2788 0.1262 0.9886; neighbours 2 H at 0.97 Å, 1 Sc at 2.11 Å
O ×4 at 0.0322 0.7838 0.7563; neighbours 1 Cl at 1.41 Å
Volume 188.7 Å³ per formula unit, formation energy -337 kcal/mol

### TiAl2
Space group I4_1/amd (No. 141), 24 atoms in the conventional cell, origin choice 2
Cell: a = 3.952 Å, c = 24.242 Å
Ti ×8 at 0.0000 0.7500 0.0473; neighbours 10 Al at 2.73–2.87 Å, 7 Ti at 3.03–3.95 Å
Al ×8 at 0.5000 0.7500 0.7885; neighbours 6 Al at 2.72–2.88 Å, 6 Ti at 2.80–2.87 Å
Al ×8 at 0.0000 0.2500 0.1252; neighbours 4 Ti at 2.73 Å, 8 Al at 2.79–2.88 Å
Volume 47.3 Å³ per formula unit, formation energy -30 kcal/mol

### Na9Mg8Ta4P9S9O72
Space group P1 (No. 1), 111 atoms in the conventional cell
Cell: a = 8.662 Å, b = 8.664 Å, c = 21.734 Å, α = 89.95 °, β = 89.99 °, γ = 60.09 °
Na: neighbours 6 to 8 O at 2.28–3.01 Å
Mg: neighbours 6 O at 1.93–2.22 Å
Ta: neighbours 6 O at 1.88–2.06 Å
P: neighbours 4 O at 1.48–1.63 Å
S: neighbours 4 O at 1.44–1.53 Å
O: neighbours 0 to 1 S at 1.44–1.53 Å, 0 to 1 Mg at 1.93–2.22 Å, 0 to 3 Na at 2.28–3.01 Å, 0 to 1 P at 1.48–1.63 Å, 0 to 1 Ta at 1.88–2.06 Å
Volume 1413.8 Å³ per formula unit, formation energy -6280 kcal/mol